## Crystal structure (computed, ±0.03 eV per atom)

### NaBSiO4
Space group Pca2_1 (No. 29), 56 atoms in the conventional cell
Cell: a = 9.433 Å, b = 4.750 Å, c = 13.123 Å
Na ×4; neighbours 7 O at 2.26–2.95 Å
Na ×4; neighbours 8 O at 2.28–3.00 Å
Si ×4; neighbours 4 O at 1.61 Å
Si ×4; neighbours 4 O at 1.61 Å
B ×4; neighbours 4 O at 1.47–1.48 Å
B ×4; neighbours 4 O at 1.46 Å
O ×4; neighbours 1 B at 1.48 Å, 1 Si at 1.62 Å, 2 Na at 2.32–2.69 Å
O ×4; neighbours 1 B at 1.47 Å, 1 Si at 1.61 Å, 1 Na at 2.32 Å
O ×4; neighbours 1 B at 1.47 Å, 1 Si at 1.62 Å, 2 Na at 2.32–2.76 Å
O ×4; neighbours 1 B at 1.48 Å, 1 Si at 1.62 Å, 2 Na at 2.26–2.62 Å
O ×4; neighbours 1 B at 1.47 Å, 1 Si at 1.61 Å, 2 Na at 2.33–2.95 Å
O ×4; neighbours 1 B at 1.47 Å, 1 Si at 1.62 Å, 2 Na at 2.30–2.68 Å
O ×4; neighbours 1 B at 1.46 Å, 1 Si at 1.61 Å, 2 Na at 2.28–3.00 Å
O ×4; neighbours 1 B at 1.47 Å, 1 Si at 1.62 Å, 2 Na at 2.30–2.64 Å
Volume 73.5 Å³ per formula unit, formation energy -19.61 eV per formula unit